# Relaxed crystal structures (computed, from a machine-learned potential, ±0.03 eV per atom)

### TaSe2
Space group P-3m1 (No. 164), 3 atoms in the conventional cell
Cell: a = 3.465 Å, c = 6.187 Å
Ta ×1 at 0.0000 0.0000 0.5000; neighbours 6 Se at 2.59 Å
Se ×2 at 0.6667 0.3333 0.2346; neighbours 3 Ta at 2.59 Å
Volume 64.3 Å³ per formula unit, formation energy -2.75 eV per formula unit
Same arrangement of atoms: TiSe2, NbS2, MoS2, VS2

### Ta6TeSe2
Space group C2/m (No. 12), 36 atoms in the conventional cell
Cell: a = 14.365 Å, b = 4.781 Å, c = 10.303 Å, β = 90.82 °
Ta ×4 at 0.5853 0.0000 0.2317; neighbours 2 Se at 2.68 Å, 2 Te at 2.84 Å, 3 Ta at 2.87–2.89 Å
Ta ×4 at 0.9185 0.0000 0.2304; neighbours 3 Se at 2.66 Å, 1 Te at 2.87 Å, 5 Ta at 2.87–3.17 Å
Ta ×4 at 0.7534 0.5000 0.2304; neighbours 3 Se at 2.65–2.67 Å, 1 Te at 2.85 Å, 4 Ta at 2.88 Å
Ta ×4 at 0.5823 0.0000 0.9273; neighbours 1 Se at 2.82 Å, 10 Ta at 2.82–3.38 Å
Ta ×4 at 0.9161 0.0000 0.9230; neighbours 13 Ta at 2.84–3.39 Å, 1 Te at 3.12 Å
Ta ×4 at 0.7492 0.5000 0.9267; neighbours 1 Se at 2.81 Å, 9 Ta at 2.83–3.39 Å
Te ×4 at 0.9117 0.0000 0.6202; neighbours 5 Ta at 2.84–3.12 Å
Se ×4 at 0.7460 0.5000 0.6541; neighbours 5 Ta at 2.66–2.81 Å
Se ×4 at 0.5810 0.0000 0.6539; neighbours 5 Ta at 2.65–2.82 Å
Volume 176.9 Å³ per formula unit, formation energy -4.31 eV per formula unit

### TiTaSe4
Space group P2/m (No. 10), 6 atoms in the conventional cell
Cell: a = 6.063 Å, b = 3.492 Å, c = 6.081 Å, β = 90.08 °
Ta ×1 at 0.5000 0.0000 0.5000; neighbours 6 Se at 2.57–2.58 Å
Ti ×1 at 0.0000 0.5000 0.5000; neighbours 6 Se at 2.55 Å
Se ×2 at 0.1647 0.0000 0.2417; neighbours 2 Ti at 2.55 Å, 1 Ta at 2.57 Å
Se ×2 at 0.6693 0.5000 0.2363; neighbours 1 Ti at 2.57 Å, 2 Ta at 2.58 Å
Volume 128.8 Å³ per formula unit, formation energy -6.49 eV per formula unit

### Tl4Ta2Se11
Space group P-1 (No. 2), 34 atoms in the conventional cell
Cell: a = 7.954 Å, b = 9.070 Å, c = 13.645 Å, α = 72.66 °, β = 89.22 °, γ = 85.80 °
Ta ×2 at 0.3381 0.1071 0.1889; neighbours 7 Se at 2.42–2.81 Å
Ta ×2 at 0.1191 0.3680 0.3016; neighbours 7 Se at 2.45–2.79 Å
Tl ×2 at 0.0559 0.7633 0.9840; neighbours 8 Se at 3.03–3.55 Å
Tl ×2 at 0.2151 0.9753 0.5726; neighbours 6 Se at 3.04–3.33 Å
Tl ×2 at 0.5083 0.2798 0.8865; neighbours 9 Se at 3.12–3.67 Å
Tl ×2 at 0.2443 0.4161 0.5789; neighbours 7 Se at 3.02–3.58 Å
Se ×2 at 0.2724 0.0375 0.0365; neighbours 1 Ta at 2.42 Å, 4 Tl at 3.03–3.37 Å
Se ×2 at 0.4543 0.6846 0.8820; neighbours 1 Se at 2.36 Å, 1 Ta at 2.56 Å, 3 Tl at 3.29–3.65 Å
Se ×2 at 0.2586 0.4052 0.1073; neighbours 1 Se at 2.36 Å, 2 Ta at 2.63–2.79 Å, 3 Tl at 3.45–3.54 Å
Se ×2 at 0.0262 0.1263 0.2494; neighbours 2 Ta at 2.61–2.65 Å, 2 Tl at 3.04–3.10 Å
Se ×2 at 0.3925 0.0771 0.7545; neighbours 1 Se at 2.37 Å, 1 Ta at 2.59 Å, 3 Tl at 3.12–3.43 Å
Se ×2 at 0.3553 0.8476 0.3349; neighbours 1 Se at 2.37 Å, 1 Ta at 2.59 Å, 1 Tl at 3.67 Å
Se ×2 at 0.4011 0.4485 0.3483; neighbours 1 Se at 2.36 Å, 1 Ta at 2.55 Å, 3 Tl at 3.31–3.51 Å
Se ×2 at 0.1300 0.4898 0.8153; neighbours 1 Se at 2.37 Å, 1 Ta at 2.57 Å, 3 Tl at 3.40–3.58 Å
Se ×2 at 0.0469 0.6629 0.2466; neighbours 1 Se at 2.37 Å, 1 Ta at 2.58 Å, 2 Tl at 3.26–3.42 Å
Se ×2 at 0.3929 0.1804 0.3715; neighbours 1 Se at 2.36 Å, 2 Ta at 2.66–2.81 Å, 2 Tl at 3.20–3.33 Å
Se ×2 at 0.0189 0.7119 0.5313; neighbours 1 Ta at 2.45 Å, 4 Tl at 3.02–3.23 Å
Volume 468.5 Å³ per formula unit, formation energy -8.78 eV per formula unit

### Tb3Se4
Space group I-43d (No. 220), 28 atoms in the conventional cell
Cell: a = 8.620 Å
Tb ×12 at 0.6250 0.5000 0.2500; neighbours 8 Se at 2.89–3.09 Å
Se ×16 at 0.8227 0.8227 0.8227; neighbours 6 Tb at 2.89–3.09 Å
Volume 160.1 Å³ per formula unit, formation energy -14.98 eV per formula unit
Same arrangement of atoms: Np3Se4, Pr3Se4, Eu3S4, La3Se4

### Tb2Se3
Space group Pnma (No. 62), 20 atoms in the conventional cell
Cell: a = 11.081 Å, b = 4.011 Å, c = 10.867 Å
Tb ×4 at 0.4873 0.2500 0.6874; neighbours 7 Se at 2.87–2.93 Å
Tb ×4 at 0.8060 0.2500 0.4970; neighbours 8 Se at 2.94–3.43 Å
Se ×4 at 0.7263 0.2500 0.8017; neighbours 5 Tb at 2.89–3.43 Å
Se ×4 at 0.5455 0.2500 0.1253; neighbours 5 Tb at 2.88–2.97 Å
Se ×4 at 0.8808 0.2500 0.0555; neighbours 5 Tb at 2.87–2.95 Å
Volume 120.8 Å³ per formula unit, formation energy -10.83 eV per formula unit

### Tb8Se15
Space group Amm2 (No. 38), 138 atoms in the conventional cell
Cell: a = 12.063 Å, b = 16.053 Å, c = 16.447 Å
Tb ×2 at 0.0000 0.5000 0.3410; neighbours 7 Se at 2.87–2.97 Å
Tb ×8 at 0.8313 0.3703 0.1241; neighbours 9 Se at 2.93–3.13 Å
Tb ×8 at 0.8343 0.3785 0.6366; neighbours 8 Se at 2.89–3.01 Å
Tb ×8 at 0.3316 0.7478 0.8620; neighbours 9 Se at 2.90–3.07 Å
Tb ×2 at 0.0000 0.5000 0.8730; neighbours 9 Se at 2.93–3.06 Å
Tb ×4 at 0.5000 0.8721 0.1225; neighbours 9 Se at 2.95–3.10 Å
Tb ×4 at 0.6677 0.5000 0.3593; neighbours 9 Se at 2.94–3.70 Å
Tb ×4 at 0.0000 0.7506 0.8563; neighbours 8 Se at 2.93–2.99 Å
Tb ×4 at 0.5000 0.3754 0.1399; neighbours 8 Se at 2.90–3.01 Å
Tb ×4 at 0.6652 0.5000 0.8515; neighbours 8 Se at 2.91–2.99 Å
Se ×8 at 0.1589 0.7724 0.9943; neighbours 1 Se at 2.51 Å, 4 Tb at 2.90–3.13 Å
Se ×4 at 0.8080 0.5000 0.9947; neighbours 2 Se at 2.63 Å, 4 Tb at 2.92–3.06 Å
Se ×8 at 0.3333 0.2487 0.1801; neighbours 5 Tb at 2.93–2.99 Å
Se ×8 at 0.6863 0.8765 0.9930; neighbours 1 Se at 2.51 Å, 4 Tb at 2.96–3.10 Å
Se ×4 at 0.5000 0.3728 0.3162; neighbours 5 Tb at 2.90–2.96 Å
Se ×4 at 0.6653 0.5000 0.6748; neighbours 5 Tb at 2.89–2.99 Å
Se ×4 at 0.6653 0.5000 0.1804; neighbours 5 Tb at 2.90–3.03 Å
Se ×4 at 0.0000 0.2464 0.1776; neighbours 5 Tb at 2.91–2.98 Å
Se ×4 at 0.5000 0.3761 0.8066; neighbours 5 Tb at 2.91–3.03 Å
Se ×2 at 0.0000 0.5000 0.1666; neighbours 5 Tb at 2.87–2.99 Å
Se ×4 at 0.5000 0.2687 0.9955; neighbours 2 Se at 2.62 Å, 4 Tb at 2.93–3.08 Å
Se ×8 at 0.8349 0.3753 0.3068; neighbours 5 Tb at 2.88–3.01 Å
Se ×4 at 0.0000 0.3638 0.9951; neighbours 4 Tb at 2.93–2.97 Å
Se ×8 at 0.8329 0.3749 0.8146; neighbours 5 Tb at 2.90–3.00 Å
Se ×2 at 0.5000 0.5000 0.4931; neighbours 4 Tb at 2.96–2.99 Å
Se ×2 at 0.0000 0.5000 0.6950; neighbours 5 Tb at 2.93–2.95 Å
Se ×8 at 0.6513 0.3859 0.9951; neighbours 2 Se at 2.62 Å, 4 Tb at 2.99–3.07 Å
Se ×4 at 0.0995 0.5000 0.5058; neighbours 1 Se at 2.40 Å, 4 Tb at 2.97–3.70 Å
Volume 530.8 Å³ per formula unit, formation energy -44.32 eV per formula unit

### TbSe2
Space group P4/nmm (No. 129), 6 atoms in the conventional cell, origin choice 2
Cell: a = 4.036 Å, c = 8.241 Å
Tb ×2 at 0.2500 0.2500 0.2743; neighbours 9 Se at 2.95–3.03 Å
Se ×2 at 0.7500 0.7500 0.3681; neighbours 5 Tb at 2.95 Å
Se ×2 at 0.7500 0.2500 0.0000; neighbours 4 Se at 2.85 Å, 4 Tb at 3.03 Å
Volume 67.1 Å³ per formula unit, formation energy -5.47 eV per formula unit
Same arrangement of atoms: YbSe2, GdSe2, DySe2, ErSe2